## Relaxed crystal structure (computed, machine-learned potential, ±0.05 eV per atom)

### PdPtCu2
Space group Imm2 (No. 44), 8 atoms in the conventional cell
Cell: a = 2.684 Å, b = 8.535 Å, c = 4.658 Å
Cu ×4 at 0.5000 0.7505 0.6663
Pd ×2 at 0.5000 0.0000 0.3336
Pt ×2 at 0.0000 0.0000 0.8341
Volume 53.4 Å³ per formula unit, formation energy -0.52 eV per formula unit